Relaxed crystal structure (calculated, machine-learned potential, ±0.03 eV/atom)

### LiFe4B4O12
Space group P-1 (No. 2), 42 atoms in the conventional cell
Cell: a = 5.107 Å, b = 9.006 Å, c = 9.957 Å, α = 90.43 °, β = 90.98 °, γ = 90.18 °
Li ×2 at 0.5945 0.9213 0.8633; neighbours 5 O at 1.93–2.41 Å
Fe ×2 at 0.5910 0.5789 0.8747; neighbours 5 O at 1.83–2.03 Å
Fe ×2 at 0.5737 0.2572 0.3740; neighbours 5 O at 1.87–2.10 Å
Fe ×2 at 0.0925 0.0969 0.8759; neighbours 5 O at 1.93–2.14 Å
Fe ×2 at 0.0812 0.7530 0.3729; neighbours 5 O at 1.83–2.06 Å
B ×2 at 0.5930 0.2482 0.8824; neighbours 3 O at 1.35–1.39 Å
B ×2 at 0.5879 0.5831 0.3750; neighbours 3 O at 1.33–1.39 Å
B ×2 at 0.0832 0.7528 0.8720; neighbours 3 O at 1.34–1.41 Å
B ×2 at 0.0701 0.0822 0.3685; neighbours 3 O at 1.36–1.39 Å
O ×2 at 0.6523 0.2489 0.1682; neighbours 1 B at 1.41 Å, 1 Li at 2.00 Å, 2 Fe at 2.03–2.10 Å
O ×2 at 0.6742 0.8918 0.6596; neighbours 1 B at 1.36 Å, 1 Fe at 1.87 Å, 1 Li at 2.09 Å
O ×2 at 0.5365 0.5435 0.6769; neighbours 1 B at 1.39 Å, 2 Fe at 1.95–2.01 Å
O ×2 at 0.5107 0.6187 0.0708; neighbours 1 B at 1.39 Å, 2 Fe at 1.94–2.03 Å
O ×2 at 0.5341 0.8821 0.0996; neighbours 1 B at 1.35 Å, 2 Li at 1.93–2.41 Å, 1 Fe at 1.93 Å
O ×2 at 0.5692 0.3088 0.5675; neighbours 1 B at 1.39 Å, 2 Fe at 1.96–1.98 Å
O ×2 at 0.1684 0.7469 0.1785; neighbours 1 B at 1.37 Å, 2 Fe at 1.99–2.01 Å
O ×2 at 0.1541 0.4008 0.6312; neighbours 1 B at 1.33 Å, 1 Fe at 1.83 Å
O ×2 at 0.0488 0.0502 0.6661; neighbours 1 B at 1.37 Å, 2 Fe at 1.94–2.14 Å
O ×2 at 0.0206 0.1144 0.0855; neighbours 1 B at 1.38 Å, 2 Fe at 2.03–2.13 Å, 1 Li at 2.05 Å
O ×2 at 0.0602 0.3725 0.1316; neighbours 1 B at 1.34 Å, 1 Fe at 1.83 Å
O ×2 at 0.0817 0.8074 0.5742; neighbours 1 B at 1.39 Å, 2 Fe at 1.92–2.06 Å
Volume 228.9 Å³ per formula unit, formation energy -2.140 eV/atom

---

Relaxed crystal structures (±0.7 kcal/mol per atom)

Fe2BO4
Space group P2_1/c (No. 14), 56 atoms in the conventional cell
Cell: a = 6.288 Å, b = 9.362 Å, c = 9.208 Å, β = 90.29 °
Fe ×4 at 0.6272 0.8007 0.6030; neighbours 6 O at 1.91–2.14 Å
Fe ×4 at 0.6244 0.4303 0.6207; neighbours 6 O at 2.02–2.21 Å
Fe ×4 at 0.8745 0.5645 0.3849; neighbours 6 O at 1.96–2.12 Å
Fe ×4 at 0.1240 0.8087 0.6037; neighbours 6 O at 1.97–2.25 Å
B ×4 at 0.8704 0.8781 0.3369; neighbours 3 O at 1.36–1.39 Å
B ×4 at 0.3809 0.6221 0.8358; neighbours 3 O at 1.36–1.39 Å
O ×4 at 0.8871 0.0077 0.2657; neighbours 1 B at 1.38 Å, 3 Fe at 2.10–2.20 Å
O ×4 at 0.6107 0.1325 0.5170; neighbours 1 B at 1.36 Å, 2 Fe at 1.96–2.08 Å
O ×4 at 0.1141 0.8811 0.0122; neighbours 4 Fe at 1.96–2.11 Å
O ×4 at 0.1369 0.2506 0.2405; neighbours 1 B at 1.39 Å, 3 Fe at 2.09–2.25 Å
O ×4 at 0.3629 0.3820 0.4878; neighbours 4 Fe at 1.91–2.09 Å
O ×4 at 0.6360 0.9905 0.7315; neighbours 1 B at 1.38 Å, 3 Fe at 2.12–2.21 Å
O ×4 at 0.3901 0.7459 0.7526; neighbours 1 B at 1.39 Å, 3 Fe at 2.09–2.24 Å
O ×4 at 0.8594 0.8749 0.4842; neighbours 1 B at 1.36 Å, 2 Fe at 1.96–2.08 Å
Volume 67.8 Å³ per formula unit, formation energy -327 kcal/mol

---

TiCl3
Space group P-62m (No. 189), 8 atoms in the conventional cell
Cell: a = 6.169 Å, c = 5.761 Å
Ti ×2 at 0.0000 0.0000 0.7638; neighbours 6 Cl at 2.38–2.43 Å, 1 Ti at 2.72 Å
Cl ×3 at 0.6935 0.0000 0.5000; neighbours 2 Ti at 2.43 Å
Cl ×3 at 0.0000 0.3158 0.0000; neighbours 2 Ti at 2.38 Å
Volume 94.9 Å³ per formula unit, formation energy -172 kcal/mol

---

Li10Ni3Mn2Fe3O16
Space group Cm (No. 8), 68 atoms in the conventional cell
Cell: a = 10.061 Å, b = 5.895 Å, c = 9.620 Å, β = 91.20 °
Li ×4 at 0.0943 0.6970 0.0489; neighbours 6 O at 1.87–2.47 Å
Li ×2 at 0.1690 0.5000 0.2666; neighbours 6 O at 2.07–2.15 Å
Li ×2 at 0.3098 0.5000 0.0539; neighbours 6 O at 1.92–2.46 Å
Li ×2 at 0.5096 0.5000 0.9815; neighbours 4 O at 1.85–1.92 Å
Li ×2 at 0.5026 0.5000 0.4767; neighbours 4 O at 1.84–1.88 Å
Li ×2 at 0.6977 0.5000 0.5459; neighbours 6 O at 1.94–2.27 Å
Li ×4 at 0.9032 0.7062 0.5392; neighbours 6 O at 1.93–2.39 Å
Li ×2 at 0.8471 0.5000 0.7671; neighbours 6 O at 2.08–2.20 Å
Mn ×2 at 0.1724 0.5000 0.5209; neighbours 6 O at 1.90–2.00 Å
Mn ×2 at 0.8388 0.5000 0.0232; neighbours 6 O at 1.89–2.12 Å
Fe ×4 at 0.0933 0.7459 0.7785; neighbours 6 O at 1.99–2.08 Å
Fe ×2 at 0.6741 0.5000 0.2740; neighbours 6 O at 1.96–2.19 Å
Ni ×2 at 0.3421 0.5000 0.7797; neighbours 6 O at 2.06–2.09 Å
Ni ×4 at 0.9154 0.7446 0.2809; neighbours 6 O at 2.03–2.17 Å
O ×4 at 0.0899 0.7416 0.4098; neighbours 4 Li at 1.88–2.28 Å, 1 Mn at 1.96 Å, 1 Ni at 2.13 Å, 1 Fe at 2.19 Å
O ×2 at 0.0181 0.5000 0.6483; neighbours 3 Li at 1.97–2.08 Å, 1 Mn at 2.00 Å, 2 Fe at 2.05 Å
O ×2 at 0.5018 0.5000 0.1730; neighbours 4 Li at 1.85–2.35 Å, 1 Fe at 1.97 Å, 2 Ni at 2.03 Å
O ×4 at 0.2481 0.7287 0.6478; neighbours 3 Li at 1.93–2.20 Å, 1 Mn at 1.96 Å, 1 Fe at 2.02 Å, 1 Ni at 2.07 Å
O ×2 at 0.1730 0.5000 0.8967; neighbours 2 Fe at 2.00 Å, 3 Li at 2.02–2.04 Å, 1 Ni at 2.06 Å
O ×2 at 0.5141 0.5000 0.6677; neighbours 4 Li at 1.84–2.39 Å, 2 Fe at 1.99 Å, 1 Ni at 2.06 Å
O ×2 at 0.3287 0.5000 0.4136; neighbours 4 Li at 1.84–2.23 Å, 1 Mn at 1.90 Å, 2 Ni at 2.17 Å
O ×4 at 0.7501 0.7380 0.1533; neighbours 3 Li at 1.88–2.07 Å, 1 Fe at 1.98 Å, 1 Ni at 2.05 Å, 1 Mn at 2.09 Å
O ×2 at 0.6816 0.5000 0.8979; neighbours 4 Li at 1.92–2.47 Å, 1 Mn at 1.97 Å, 2 Fe at 2.08 Å
O ×2 at 0.8308 0.5000 0.3992; neighbours 3 Li at 1.94–1.97 Å, 1 Fe at 1.96 Å, 2 Ni at 2.03 Å
O ×4 at 0.9329 0.7470 0.8997; neighbours 4 Li at 1.85–2.46 Å, 1 Fe at 2.01 Å, 1 Ni at 2.09 Å, 1 Mn at 2.12 Å
O ×2 at 0.9858 0.5000 0.1492; neighbours 3 Li at 1.87–2.14 Å, 1 Mn at 1.89 Å, 2 Ni at 2.06 Å
Volume 285.2 Å³ per formula unit, formation energy -1460 kcal/mol

---

Relaxed crystal structure (±0.03 eV/atom)

Fe5B6O18
Space group P2/c (No. 13), 58 atoms in the conventional cell
Cell: a = 3.857 Å, b = 11.371 Å, c = 15.509 Å, β = 104.09 °
Fe ×4 at 0.6205 0.3815 0.3619; neighbours 6 O at 1.94–2.05 Å
Fe ×4 at 0.8032 0.4370 0.5576; neighbours 6 O at 1.94–2.04 Å
Fe ×2 at 0.0000 0.4701 0.7500; neighbours 6 O at 2.00–2.01 Å
B ×4 at 0.6175 0.1186 0.3490; neighbours 3 O at 1.36–1.38 Å
B ×4 at 0.7477 0.1827 0.5045; neighbours 3 O at 1.37 Å
B ×4 at 0.9165 0.2174 0.6683; neighbours 3 O at 1.37 Å
O ×2 at 0.5000 0.5205 0.7500; neighbours 4 Fe at 2.01 Å
O ×4 at 0.3027 0.4743 0.5566; neighbours 4 Fe at 1.97–2.05 Å
O ×4 at 0.1139 0.4237 0.3567; neighbours 4 Fe at 1.98–2.04 Å
O ×4 at 0.9110 0.3378 0.6626; neighbours 1 B at 1.37 Å, 2 Fe at 1.94–2.00 Å
O ×4 at 0.7212 0.2987 0.4805; neighbours 1 B at 1.37 Å, 2 Fe at 1.95–2.02 Å
O ×4 at 0.6648 0.2261 0.3148; neighbours 1 B at 1.36 Å, 1 Fe at 1.94 Å
O ×2 at 0.0000 0.1638 0.7500; neighbours 2 B at 1.37 Å
O ×4 at 0.6793 0.0981 0.4389; neighbours 2 B at 1.38 Å
O ×4 at 0.8391 0.1491 0.5925; neighbours 2 B at 1.38 Å
O ×4 at 0.4942 0.0226 0.2960; neighbours 1 B at 1.38 Å, 1 O at 1.44 Å
Volume 329.9 Å³ per formula unit, formation energy −2.000 eV/atom

---

Fe3B polymorphs (±3 kJ/mol)

a) I-4, 39.0 Å³ per formula unit, energy above the lowest 1.0 kJ/mol; a = 8.571 Å, c = 4.248 Å
   Fe (0.897, 0.914, 0.753): 2 B at 2.13–2.23 Å, 13 Fe at 2.30–3.43 Å
   Fe (0.481, 0.139, 0.512): 4 B at 2.14–2.22 Å, 12 Fe at 2.41–3.43 Å
   Fe (0.785, 0.816, 0.262): 3 B at 2.11–2.41 Å, 11 Fe at 2.44–3.09 Å
   B (0.467, 0.207, 0.015): 9 Fe at 2.11–2.41 Å
b) Pnma, 39.4 Å³ per formula unit, energy above the lowest 0.0 kJ/mol; a = 5.439 Å, b = 6.642 Å, c = 4.361 Å
   Fe (0.979, 0.750, 0.615): 3 B at 2.14–2.46 Å, 14 Fe at 2.52–3.48 Å
   Fe (0.677, 0.055, 0.646): 3 B at 2.07–2.27 Å, 11 Fe at 2.42–2.87 Å
   B (0.384, 0.250, 0.577): 9 Fe at 2.07–2.46 Å
c) P6_322, 42.7 Å³ per formula unit, energy above the lowest 103.3 kJ/mol; a = 4.718 Å, c = 4.434 Å
   Fe (0.305, 0.000, 0.500): 2 B at 1.98 Å, 12 Fe at 2.49–2.88 Å
   B (0.667, 0.333, 0.750): 6 Fe at 1.98 Å

---

Li3MnFe2B3O9 polymorphs (±7 meV/atom)

A) Cm, 175.4 Å³ per formula unit, energy above the lowest 0 meV/atom; a = 16.154 Å, b = 6.190 Å, c = 8.097 Å, β = 119.9 °
   Li: 4 O at 1.92–1.97 Å
   Mn: 5 O at 2.06–2.15 Å
   Fe: 5 O at 2.00–2.13 Å
   B: 3 O at 1.37 Å
   O: 1 B at 1.37 Å, 1 to 2 Li at 1.92–1.97 Å, 0 to 2 Fe at 2.00–2.13 Å, 0 to 1 Mn at 2.06–2.15 Å
B) Pm, 175.4 Å³ per formula unit, energy above the lowest 0 meV/atom; a = 8.078 Å, b = 6.189 Å, c = 8.096 Å, β = 119.9 °
   Li: 4 O at 1.92–1.97 Å
   Mn: 5 O at 2.06–2.14 Å
   Fe: 5 O at 2.00–2.13 Å
   B: 3 O at 1.37 Å
   O: 1 B at 1.37 Å, 1 to 2 Li at 1.92–1.97 Å, 0 to 2 Fe at 2.00–2.13 Å, 0 to 1 Mn at 2.06–2.14 Å